## Crystal structures (calculated, from a machine-learned potential, ±0.7 kcal/mol per atom)

### Na2LiGdCl6
Space group Fm-3m (No. 225), 40 atoms in the conventional cell
Cell: a = 10.181 Å
Na ×8 at 0.7500 0.7500 0.7500
Li ×4 at 0.5000 0.0000 0.0000; neighbours 6 Cl at 2.47 Å
Gd ×4 at 0.0000 0.5000 0.5000; neighbours 6 Cl at 2.62 Å
Cl ×24 at 0.7574 0.0000 0.5000; neighbours 1 Li at 2.47 Å, 1 Gd at 2.62 Å
Volume 263.8 Å³ per formula unit, formation energy -501 kcal/mol

---

### Rb2LiGdCl6
Space group Fm-3m (No. 225), 40 atoms in the conventional cell
Cell: a = 10.292 Å
Rb ×8 at 0.2500 0.2500 0.7500; neighbours 12 Cl at 3.64 Å
Li ×4 at 0.0000 0.0000 0.5000; neighbours 6 Cl at 2.51 Å
Gd ×4 at 0.0000 0.5000 0.5000; neighbours 6 Cl at 2.63 Å
Cl ×24 at 0.2558 0.5000 0.5000; neighbours 1 Li at 2.51 Å, 1 Gd at 2.63 Å, 4 Rb at 3.64 Å
Volume 272.5 Å³ per formula unit, formation energy -557 kcal/mol

---

### MgGd2Mo2Cl2O8
Space group C2 (No. 5), 30 atoms in the conventional cell
Cell: a = 10.621 Å, b = 7.122 Å, c = 6.894 Å, β = 109.83 °
Gd ×4 at 0.2339 0.9931 0.1076; neighbours 6 O at 2.28–2.52 Å, 2 Cl at 2.89–2.96 Å
Mg ×2 at 0.5000 0.1862 0.5000; neighbours 4 O at 2.10–2.15 Å, 2 Cl at 2.55 Å
Mo ×4 at 0.6427 0.0031 0.2690; neighbours 4 O at 1.81–1.83 Å
Cl ×4 at 0.4972 0.4498 0.7479; neighbours 1 Mg at 2.55 Å, 2 Gd at 2.89–2.96 Å
O ×4 at 0.3102 0.0748 0.4610; neighbours 1 Mo at 1.83 Å, 1 Mg at 2.10 Å, 1 Gd at 2.36 Å
O ×4 at 0.6811 0.8065 0.1324; neighbours 1 Mo at 1.81 Å, 2 Gd at 2.32–2.52 Å
O ×4 at 0.2771 0.1774 0.8463; neighbours 1 Mo at 1.83 Å, 2 Gd at 2.28–2.40 Å
O ×4 at 0.5361 0.0117 0.7688; neighbours 1 Mo at 1.83 Å, 1 Mg at 2.15 Å, 1 Gd at 2.30 Å
Volume 245.2 Å³ per formula unit, formation energy -886 kcal/mol

---

### Gd2NCl3
Space group Pbcn (No. 60), 24 atoms in the conventional cell
Cell: a = 12.971 Å, b = 6.685 Å, c = 6.112 Å
Gd ×8 at 0.0920 0.8255 0.9930; neighbours 2 N at 2.26 Å, 5 Cl at 2.77–2.94 Å
N ×4 at 0.0000 0.0099 0.7500; neighbours 4 Gd at 2.26 Å
Cl ×8 at 0.2787 0.6363 0.1112; neighbours 3 Gd at 2.77–2.88 Å
Cl ×4 at 0.5000 0.0010 0.7500; neighbours 4 Gd at 2.89–2.94 Å
Volume 132.5 Å³ per formula unit, formation energy -331 kcal/mol

---

### Gd3NCl6
Space group P-1 (No. 2), 20 atoms in the conventional cell
Cell: a = 7.076 Å, b = 8.106 Å, c = 9.654 Å, α = 75.27 °, β = 70.90 °, γ = 65.22 °
Gd ×2 at 0.5870 0.0848 0.6885; neighbours 1 N at 2.23 Å, 6 Cl at 2.67–2.94 Å
Gd ×2 at 0.7188 0.4310 0.7793; neighbours 1 N at 2.24 Å, 7 Cl at 2.67–3.24 Å
Gd ×2 at 0.2580 0.5845 0.6259; neighbours 2 N at 2.27–2.29 Å, 6 Cl at 2.83–3.22 Å
N ×2 at 0.4081 0.6325 0.3773; neighbours 4 Gd at 2.23–2.29 Å
Cl ×2 at 0.2983 0.5835 0.9112; neighbours 3 Gd at 2.69–2.92 Å
Cl ×2 at 0.2905 0.8966 0.0840; neighbours 2 Gd at 2.67 Å
Cl ×1 at 0.0000 0.0000 0.5000; neighbours 4 Gd at 2.79–3.22 Å
Cl ×2 at 0.8250 0.7195 0.7986; neighbours 3 Gd at 2.80–2.85 Å
Cl ×2 at 0.1617 0.2616 0.7918; neighbours 3 Gd at 2.69–2.92 Å
Cl ×2 at 0.5285 0.1790 0.3950; neighbours 4 Gd at 2.83–3.24 Å
Cl ×1 at 0.0000 0.5000 0.5000; neighbours 4 Gd at 2.86 Å
Volume 235.3 Å³ per formula unit, formation energy -572 kcal/mol

---

### Na2GdCl5
Space group Pnma (No. 62), 32 atoms in the conventional cell
Cell: a = 11.891 Å, b = 8.198 Å, c = 7.597 Å
Na ×8 at 0.1752 0.4981 0.9735; neighbours 8 Cl at 2.92–3.25 Å
Gd ×4 at 0.4937 0.2500 0.9153; neighbours 7 Cl at 2.69–2.77 Å
Cl ×4 at 0.3192 0.2500 0.1426; neighbours 1 Gd at 2.70 Å, 4 Na at 2.95–3.25 Å
Cl ×8 at 0.4105 0.5460 0.8362; neighbours 2 Gd at 2.69–2.77 Å, 2 Na at 2.96–3.01 Å
Cl ×4 at 0.4942 0.2500 0.5550; neighbours 1 Gd at 2.74 Å, 4 Na at 2.95–2.97 Å
Cl ×4 at 0.2139 0.2500 0.6820; neighbours 1 Gd at 2.72 Å, 4 Na at 2.92–3.04 Å
Volume 185.1 Å³ per formula unit, formation energy -438 kcal/mol

---

### Na3GdCl6
Space group Fm-3m (No. 225), 40 atoms in the conventional cell
Cell: a = 10.535 Å
Na ×8 at 0.2500 0.7500 0.7500
Na ×4 at 0.5000 0.5000 0.0000; neighbours 6 Cl at 2.64 Å
Gd ×4 at 0.5000 0.0000 0.0000; neighbours 6 Cl at 2.63 Å
Cl ×24 at 0.7493 0.0000 0.0000; neighbours 1 Gd at 2.63 Å, 1 Na at 2.64 Å
Volume 292.3 Å³ per formula unit, formation energy -497 kcal/mol

---

### Na3GdCl6
Space group R-3 (No. 148), 30 atoms in the conventional cell
Cell: a = 6.968 Å, c = 18.873 Å
Na ×6 at 0.3333 0.6667 0.8630; neighbours 6 Cl at 2.72–2.95 Å
Na ×3 at 0.6667 0.3333 0.8333; neighbours 6 Cl at 2.78 Å
Gd ×3 at 0.3333 0.6667 0.6667; neighbours 6 Cl at 2.67 Å
Cl ×18 at 0.3544 0.9786 0.7535; neighbours 1 Gd at 2.67 Å, 3 Na at 2.72–2.95 Å
Volume 264.5 Å³ per formula unit, formation energy -533 kcal/mol